# Crystal structures (calculated, from a machine-learned potential, ±0.05 eV per atom)

### Cd4GeSe3S3
Space group Cc (No. 9), 44 atoms in the conventional cell
Cell: a = 12.705 Å, b = 7.197 Å, c = 12.559 Å, β = 109.82 °
Cd ×4 at 0.8393 0.3934 0.5052; neighbours 1 S at 2.60 Å, 3 Se at 2.61–2.65 Å
Cd ×4 at 0.3146 0.3979 0.6918; neighbours 1 S at 2.54 Å, 3 Se at 2.62–2.69 Å
Cd ×4 at 0.1335 0.6980 0.8365; neighbours 2 S at 2.55–2.65 Å, 2 Se at 2.63–2.65 Å
Cd ×4 at 0.0068 0.9241 0.4999; neighbours 2 S at 2.55 Å, 2 Se at 2.63 Å
Ge ×4 at 0.0700 0.2307 0.7563; neighbours 3 S at 2.19–2.21 Å, 1 Se at 2.33 Å
Se ×4 at 0.9495 0.7649 0.8843; neighbours 4 Cd at 2.62–2.65 Å
Se ×4 at 0.8231 0.2455 0.0035; neighbours 4 Cd at 2.61–2.65 Å
Se ×4 at 0.8772 0.2565 0.7108; neighbours 1 Ge at 2.33 Å, 2 Cd at 2.65–2.69 Å
S ×4 at 0.1453 0.2711 0.9408; neighbours 1 Ge at 2.21 Å, 2 Cd at 2.55–2.60 Å
S ×4 at 0.1139 0.4757 0.6731; neighbours 1 Ge at 2.21 Å, 2 Cd at 2.54 Å
S ×4 at 0.1377 0.9813 0.7029; neighbours 1 Ge at 2.19 Å, 2 Cd at 2.56–2.65 Å
Volume 270.1 Å³ per formula unit, formation energy -7.54 eV per formula unit

---

### HI3
Space group P-1 (No. 2), 8 atoms in the conventional cell
Cell: a = 4.328 Å, b = 8.500 Å, c = 8.651 Å, α = 63.25 °, β = 77.01 °, γ = 80.08 °
H ×2 at 0.7792 0.6362 0.7982; neighbours 1 I at 1.63 Å
I ×2 at 0.3909 0.8493 0.3885; neighbours 1 I at 2.70 Å
I ×2 at 0.3486 0.8660 0.8842; neighbours 1 I at 2.70 Å
I ×2 at 0.0306 0.4915 0.7501; neighbours 1 H at 1.63 Å
Volume 138.0 Å³ per formula unit, formation energy 0.03 eV per formula unit

---

### Na2UTeO7
Space group Ama2 (No. 40), 44 atoms in the conventional cell
Cell: a = 7.495 Å, b = 10.342 Å, c = 7.493 Å
Na ×4 at 0.7500 0.2299 0.3304; neighbours 7 O at 2.32–2.70 Å
Na ×4 at 0.5000 0.0000 0.5950; neighbours 8 O at 2.43–2.86 Å
U ×4 at 0.7500 0.7373 0.3426; neighbours 7 O at 1.84–2.53 Å
Te ×4 at 0.5000 0.0000 0.0727; neighbours 6 O at 1.88–1.96 Å
O ×4 at 0.7500 0.8291 0.5524; neighbours 1 U at 1.84 Å, 3 Na at 2.32–2.60 Å
O ×4 at 0.7500 0.1475 0.6282; neighbours 1 U at 1.86 Å, 3 Na at 2.39–2.43 Å
O ×8 at 0.5180 0.3712 0.3956; neighbours 1 Te at 1.88 Å, 2 Na at 2.32–2.62 Å, 1 U at 2.33 Å
O ×4 at 0.7500 0.0536 0.0647; neighbours 2 Te at 1.96 Å, 1 U at 2.53 Å, 1 Na at 2.70 Å
O ×8 at 0.5448 0.8783 0.2546; neighbours 1 Te at 1.89 Å, 1 U at 2.22 Å, 2 Na at 2.54–2.86 Å
Volume 145.2 Å³ per formula unit, formation energy -25.31 eV per formula unit

---

### Ba2MgCo3YO8
Space group Pmm2 (No. 25), 15 atoms in the conventional cell
Cell: a = 3.756 Å, b = 3.969 Å, c = 14.869 Å
Ba ×1 at 0.0000 0.5000 0.2385; neighbours 10 O at 2.74–3.11 Å
Ba ×1 at 0.0000 0.5000 0.7238; neighbours 8 O at 2.74–3.02 Å
Y ×1 at 0.0000 0.5000 0.4807; neighbours 8 O at 2.36–2.42 Å
Mg ×1 at 0.0000 0.5000 0.0229; neighbours 4 O at 1.99–2.02 Å
Co ×1 at 0.5000 0.0000 0.3585; neighbours 5 O at 1.93–2.02 Å
Co ×1 at 0.5000 0.0000 0.0880; neighbours 5 O at 2.00–2.09 Å
Co ×1 at 0.5000 0.0000 0.6069; neighbours 5 O at 1.90–2.03 Å
O ×1 at 0.5000 0.5000 0.3850; neighbours 2 Co at 2.02 Å, 2 Y at 2.36 Å, 2 Ba at 2.88 Å
O ×1 at 0.0000 0.0000 0.3874; neighbours 2 Co at 1.93 Å, 2 Y at 2.42 Å, 2 Ba at 2.97 Å
O ×1 at 0.0000 0.0000 0.0269; neighbours 2 Mg at 1.99 Å, 2 Co at 2.09 Å
O ×1 at 0.5000 0.0000 0.2238; neighbours 2 Co at 2.00–2.02 Å, 4 Ba at 2.74 Å
O ×1 at 0.5000 0.5000 0.5797; neighbours 2 Co at 2.03 Å, 2 Y at 2.39 Å, 2 Ba at 2.85 Å
O ×1 at 0.0000 0.0000 0.5711; neighbours 2 Co at 1.95 Å, 2 Y at 2.40 Å, 2 Ba at 3.02 Å
O ×1 at 0.5000 0.0000 0.7346; neighbours 1 Co at 1.90 Å, 4 Ba at 2.74 Å
O ×1 at 0.5000 0.5000 0.0722; neighbours 2 Co at 2.00 Å, 2 Mg at 2.02 Å, 2 Ba at 3.11 Å
Volume 221.7 Å³ per formula unit, formation energy -34.30 eV per formula unit

---

### CrVSe2
Space group P-3m1 (No. 164), 4 atoms in the conventional cell
Cell: a = 3.715 Å, c = 6.065 Å
V ×1 at 0.0000 0.0000 0.0000; neighbours 6 Se at 2.62 Å
Cr ×1 at 0.0000 0.0000 0.5000; neighbours 6 Se at 2.63 Å
Se ×2 at 0.3333 0.6667 0.2477; neighbours 3 V at 2.62 Å, 3 Cr at 2.63 Å
Volume 72.5 Å³ per formula unit, formation energy -2.71 eV per formula unit

---

### LuBC
Space group P6_3/mmc (No. 194), 6 atoms in the conventional cell
Cell: a = 2.979 Å, c = 7.705 Å
Lu ×2 at 0.0000 0.0000 0.0000; neighbours 6 B at 2.58 Å, 6 C at 2.58 Å, 8 Lu at 2.98–3.85 Å
B ×2 at 0.6667 0.3333 0.2500; neighbours 3 C at 1.72 Å, 6 Lu at 2.58 Å
C ×2 at 0.6667 0.3333 0.7500; neighbours 3 B at 1.72 Å, 6 Lu at 2.58 Å
Volume 29.6 Å³ per formula unit, formation energy -1.41 eV per formula unit

* * *

# Crystal structures (±3 kJ/mol per atom)

### KSrPrWO6
Space group F-43m (No. 216), 40 atoms in the conventional cell
Cell: a = 8.424 Å
K ×4 at 0.5000 0.5000 0.5000; neighbours 12 O at 2.98 Å
Sr ×4 at 0.5000 0.0000 0.5000; neighbours 12 O at 2.98 Å
Pr ×4 at 0.2500 0.7500 0.7500; neighbours 6 O at 2.30 Å
W ×4 at 0.2500 0.7500 0.2500; neighbours 6 O at 1.91 Å
O ×24 at 0.5228 0.7500 0.7500; neighbours 1 W at 1.91 Å, 1 Pr at 2.30 Å, 2 K at 2.98 Å, 2 Sr at 2.98 Å
Volume 149.4 Å³ per formula unit, formation energy -2749 kJ/mol

### Li4Mn2FeB4O12
Space group Pc (No. 7), 46 atoms in the conventional cell
Cell: a = 5.169 Å, b = 8.986 Å, c = 10.499 Å, β = 116.69 °
Li ×2 at 0.4984 0.7351 0.6598; neighbours 4 O at 1.85–2.23 Å
Li ×2 at 0.4484 0.4063 0.6292; neighbours 5 O at 2.03–2.10 Å
Li ×2 at 0.9304 0.7365 0.1189; neighbours 5 O at 1.92–2.22 Å
Li ×2 at 0.4916 0.2116 0.8433; neighbours 4 O at 1.88–2.21 Å
Mn ×2 at 0.9836 0.0509 0.1172; neighbours 6 O at 1.89–2.70 Å
Mn ×2 at 0.0148 0.5656 0.3776; neighbours 6 O at 1.93–2.64 Å
Fe ×2 at 0.0629 0.2271 0.3831; neighbours 5 O at 1.97–2.15 Å
B ×2 at 0.4525 0.0692 0.6140; neighbours 3 O at 1.36–1.39 Å
B ×2 at 0.9679 0.4049 0.1366; neighbours 3 O at 1.36–1.40 Å
B ×2 at 0.5566 0.5581 0.8843; neighbours 3 O at 1.36–1.39 Å
B ×2 at 0.0305 0.9005 0.3659; neighbours 3 O at 1.36–1.40 Å
O ×2 at 0.8318 0.0861 0.9194; neighbours 1 B at 1.38 Å, 1 Mn at 1.89 Å, 1 Li at 1.93 Å
O ×2 at 0.3204 0.4194 0.4111; neighbours 1 B at 1.39 Å, 1 Mn at 1.96 Å, 1 Li at 2.08 Å, 1 Fe at 2.12 Å
O ×2 at 0.7307 0.6735 0.8901; neighbours 1 B at 1.36 Å, 1 Fe at 1.97 Å, 2 Li at 2.22 Å, 1 Mn at 2.64 Å
O ×2 at 0.1345 0.7678 0.3478; neighbours 1 B at 1.36 Å, 2 Li at 1.88–2.17 Å, 1 Mn at 1.99 Å
O ×2 at 0.6163 0.4170 0.8519; neighbours 1 B at 1.38 Å, 2 Li at 1.94–2.10 Å, 1 Mn at 1.96 Å
O ×2 at 0.1239 0.0285 0.3221; neighbours 1 B at 1.40 Å, 1 Mn at 1.95 Å, 1 Fe at 1.97 Å
O ×2 at 0.3655 0.9295 0.6316; neighbours 1 B at 1.37 Å, 1 Li at 1.85 Å, 1 Mn at 1.92 Å
O ×2 at 0.8674 0.5332 0.1753; neighbours 1 B at 1.40 Å, 1 Mn at 1.93 Å, 2 Li at 1.99–2.07 Å
O ×2 at 0.8766 0.2691 0.1578; neighbours 1 B at 1.36 Å, 1 Li at 1.96 Å, 1 Mn at 2.13 Å, 1 Fe at 2.15 Å
O ×2 at 0.2824 0.1918 0.6083; neighbours 1 B at 1.39 Å, 3 Li at 1.98–2.21 Å, 1 Fe at 2.14 Å, 1 Mn at 2.70 Å
O ×2 at 0.1682 0.5800 0.5823; neighbours 1 B at 1.40 Å, 1 Mn at 1.93 Å, 2 Li at 2.03–2.07 Å
O ×2 at 0.6969 0.9087 0.0989; neighbours 1 B at 1.36 Å, 1 Mn at 1.90 Å, 1 Li at 1.92 Å
Volume 217.9 Å³ per formula unit, formation energy -5262 kJ/mol

### WSeS
Space group P3m1 (No. 156), 6 atoms in the conventional cell
Cell: a = 3.211 Å, c = 20.642 Å
W ×1 at 0.0000 0.0000 0.1471; neighbours 6 S at 2.42 Å
W ×1 at 0.3333 0.6667 0.4548; neighbours 6 Se at 2.51 Å
Se ×1 at 0.0000 0.0000 0.5369; neighbours 3 W at 2.51 Å
Se ×1 at 0.0000 0.0000 0.3726; neighbours 3 W at 2.51 Å
S ×1 at 0.3333 0.6667 0.0721; neighbours 3 W at 2.42 Å
S ×1 at 0.3333 0.6667 0.2222; neighbours 3 W at 2.42 Å
Volume 92.2 Å³ per formula unit, formation energy -207 kJ/mol